## Crystal structure (computed, from a machine-learned potential, ±0.03 eV per atom)

### MgCu2Fe2S4
Space group P1 (No. 1), 9 atoms in the conventional cell
Cell: a = 5.041 Å, b = 5.677 Å, c = 6.814 Å, α = 114.59 °, β = 110.56 °, γ = 90.29 °
Mg ×1 at 0.3797 0.4160 0.2491; neighbours 5 S at 2.55–2.58 Å
Fe ×1 at 0.9416 0.9432 0.9935; neighbours 4 S at 2.29–2.44 Å
Fe ×1 at 0.8087 0.1990 0.5083; neighbours 4 S at 2.29–2.44 Å
Cu ×1 at 0.3452 0.8672 0.5789; neighbours 3 S at 2.22–2.33 Å
Cu ×1 at 0.3948 0.5454 0.9171; neighbours 3 S at 2.21–2.33 Å
S ×1 at 0.3740 0.8716 0.2503; neighbours 2 Cu at 2.29 Å, 2 Fe at 2.42 Å, 1 Mg at 2.58 Å
S ×1 at 0.6102 0.5805 0.6954; neighbours 2 Cu at 2.21–2.33 Å, 2 Fe at 2.29–2.44 Å, 1 Mg at 2.57 Å
S ×1 at 0.8790 0.3419 0.2528; neighbours 2 Fe at 2.33 Å, 2 Mg at 2.55–2.57 Å
S ×1 at 0.1418 0.1353 0.8046; neighbours 2 Cu at 2.22–2.33 Å, 2 Fe at 2.29–2.44 Å, 1 Mg at 2.56 Å
Volume 163.4 Å³ per formula unit, formation energy −5.14 eV per formula unit